Crystal structures (calculated, ±5 kJ/mol per atom)

Mg6LaC
Space group Cm (No. 8), 32 atoms in the conventional cell
Cell: a = 12.577 Å, b = 3.518 Å, c = 16.751 Å, β = 98.79 °
La ×2 at 0.0940 0.5000 0.2639; neighbours 2 C at 2.51 Å, 13 Mg at 3.21–4.05 Å, 2 La at 3.52 Å
La ×2 at 0.8512 0.0000 0.7494; neighbours 2 C at 2.47 Å, 12 Mg at 3.17–4.27 Å, 2 La at 3.52 Å
Mg ×2 at 0.9291 0.0000 0.1127; neighbours 1 C at 2.18 Å, 10 Mg at 2.95–3.52 Å, 2 La at 3.49 Å
Mg ×2 at 0.1184 0.5000 0.0760; neighbours 2 C at 2.26 Å, 10 Mg at 2.98–3.52 Å, 1 La at 3.21 Å
Mg ×2 at 0.1191 0.5000 0.8460; neighbours 8 Mg at 3.04–3.52 Å, 3 La at 3.55–3.92 Å
Mg ×2 at 0.9875 0.0000 0.9420; neighbours 9 Mg at 3.04–3.52 Å, 1 La at 3.41 Å
Mg ×2 at 0.2847 0.0000 0.9686; neighbours 10 Mg at 3.19–3.52 Å, 2 La at 4.27 Å
Mg ×2 at 0.1158 0.0000 0.6870; neighbours 1 C at 2.24 Å, 8 Mg at 3.07–3.52 Å, 3 La at 3.47–3.64 Å
Mg ×2 at 0.2220 0.5000 0.5714; neighbours 2 C at 2.27 Å, 10 Mg at 3.07–3.52 Å, 1 La at 3.17 Å
Mg ×2 at 0.9311 0.5000 0.5941; neighbours 1 C at 2.25 Å, 9 Mg at 3.13–3.52 Å, 2 La at 3.42 Å
Mg ×2 at 0.8749 0.0000 0.3114; neighbours 8 Mg at 2.96–3.52 Å, 3 La at 3.46–3.50 Å
Mg ×2 at 0.2754 0.0000 0.4245; neighbours 8 Mg at 3.00–3.52 Å, 2 La at 3.70 Å
Mg ×2 at 0.0281 0.0000 0.4645; neighbours 8 Mg at 2.96–3.52 Å, 2 La at 3.99 Å
Mg ×2 at 0.2751 0.0000 0.1784; neighbours 1 C at 2.17 Å, 8 Mg at 2.95–3.52 Å, 3 La at 3.37–4.05 Å
C ×2 at 0.1007 0.0000 0.1580; neighbours 4 Mg at 2.17–2.26 Å, 2 La at 2.51 Å
C ×2 at 0.2807 0.0000 0.6521; neighbours 4 Mg at 2.24–2.27 Å, 2 La at 2.47 Å
Volume 183.1 Å³ per formula unit, formation energy 32 kJ/mol

---

MgLa4Si4C4O22
Space group P2_1/c (No. 14), 70 atoms in the conventional cell
Cell: a = 11.641 Å, b = 5.460 Å, c = 14.196 Å, β = 114.83 °
La ×4 at 0.7350 0.9984 0.0459; neighbours 10 O at 2.43–3.24 Å
La ×4 at 0.2606 0.9832 0.2375; neighbours 10 O at 2.45–3.03 Å
Mg ×2 at 0.5000 0.5000 0.0000; neighbours 6 O at 2.01–2.21 Å
Si ×4 at 0.5564 0.9831 0.1688; neighbours 4 O at 1.58–1.67 Å
Si ×4 at 0.7433 0.9945 0.4124; neighbours 4 O at 1.57–1.74 Å
C ×4 at 0.0350 0.3348 0.5138; neighbours 3 O at 1.36–1.40 Å
C ×4 at 0.0868 0.0039 0.3386; neighbours 3 O at 1.22–1.33 Å
O ×4 at 0.6622 0.9374 0.4754; neighbours 1 Si at 1.58 Å, 1 Mg at 2.09 Å, 2 La at 2.58–3.24 Å
O ×4 at 0.1577 0.2392 0.0585; neighbours 1 C at 1.36 Å, 1 Si at 1.74 Å, 2 La at 2.64–2.70 Å
O ×4 at 0.5842 0.7475 0.1129; neighbours 1 Si at 1.61 Å, 1 Mg at 2.01 Å, 2 La at 2.58–2.70 Å
O ×4 at 0.6751 0.9551 0.2864; neighbours 2 Si at 1.64–1.67 Å, 2 La at 2.74–3.03 Å
O ×4 at 0.8011 0.2593 0.4312; neighbours 1 Si at 1.57 Å, 2 La at 2.46–2.51 Å
O ×4 at 0.5978 0.2192 0.1186; neighbours 1 Si at 1.64 Å, 1 Mg at 2.21 Å, 2 La at 2.48–2.54 Å
O ×4 at 0.1401 0.2040 0.3213; neighbours 1 C at 1.33 Å, 2 La at 2.44–2.50 Å
O ×4 at 0.5820 0.4979 0.3372; neighbours 1 Si at 1.58 Å, 2 La at 2.47–2.74 Å
O ×4 at 0.0007 0.5081 0.1354; neighbours 1 C at 1.22 Å
O ×4 at 0.9987 0.9968 0.0701; neighbours 2 C at 1.40 Å, 2 La at 2.94–2.98 Å
O ×4 at 0.8596 0.2998 0.1739; neighbours 1 C at 1.33 Å, 2 La at 2.43–2.45 Å
Volume 409.4 Å³ per formula unit, formation energy -8984 kJ/mol

---

La11Mn3C18
Space group R-3 (No. 148), 192 atoms in the conventional cell
Cell: a = 15.186 Å, c = 15.921 Å
La ×18 at 0.2400 0.4206 0.5863; neighbours 9 C at 2.71–3.17 Å, 3 Mn at 3.31–3.56 Å, 10 La at 3.38–4.74 Å
La ×18 at 0.9143 0.7559 0.5805; neighbours 8 C at 2.62–3.26 Å, 3 Mn at 3.23–3.52 Å, 10 La at 3.39–4.79 Å
La ×18 at 0.1521 0.9088 0.7510; neighbours 9 C at 2.72–3.15 Å, 3 Mn at 3.18–3.62 Å, 10 La at 3.63–4.29 Å
La ×6 at 0.0000 0.0000 0.8644; neighbours 6 C at 2.61–2.77 Å, 11 La at 3.38–4.74 Å
La ×6 at 0.0000 0.0000 0.6398; neighbours 6 C at 2.63–2.75 Å, 11 La at 3.39–4.79 Å
Mn ×18 at 0.6708 0.6622 0.5834; neighbours 3 C at 1.82 Å, 9 La at 3.18–3.62 Å
C ×18 at 0.0449 0.2457 0.5851; neighbours 1 C at 1.33 Å, 1 Mn at 1.82 Å, 4 La at 2.71–2.82 Å
C ×18 at 0.9519 0.7630 0.7507; neighbours 1 C at 1.35 Å, 1 Mn at 1.82 Å, 4 La at 2.72–2.93 Å
C ×18 at 0.5349 0.6171 0.5830; neighbours 1 C at 1.33 Å, 1 Mn at 1.82 Å, 4 La at 2.71–2.80 Å
C ×18 at 0.9339 0.8413 0.7511; neighbours 1 C at 1.35 Å, 6 La at 2.74–2.96 Å
C ×18 at 0.0998 0.9115 0.5847; neighbours 1 C at 1.33 Å, 6 La at 2.62–3.26 Å
C ×18 at 0.7679 0.2466 0.2498; neighbours 1 C at 1.33 Å, 6 La at 2.61–3.17 Å
Volume 530.0 Å³ per formula unit, formation energy -1055 kJ/mol

---

Polymorphs of LaCO4 (±7 meV/atom)

A) P-6, 76.8 Å³ per formula unit, energy above the lowest 0 meV/atom; a = 12.800 Å, c = 9.740 Å
   La: 10 O at 2.49–3.19 Å
   C: 3 O at 1.28–1.30 Å
   O: 0 to 1 C at 1.28–1.30 Å, 2 to 3 La at 2.49–3.19 Å
B) Pnma, 76.7 Å³ per formula unit, energy above the lowest 52 meV/atom; a = 7.565 Å, b = 5.037 Å, c = 8.050 Å
   La: 10 O at 2.48–2.68 Å
   C: 3 O at 1.27–1.29 Å
   O: 2 to 3 La at 2.48–2.68 Å, 0 to 1 C at 1.27–1.29 Å

---

Polymorphs of La2CO5 (±1.2 kcal/mol)

1) C2/c, 113.4 Å³ per formula unit, energy above the lowest 0.0 kcal/mol; a = 12.172 Å, b = 7.029 Å, c = 16.416 Å, β = 104.3 °
   La: 8 O at 2.39–2.96 Å
   C: 3 O at 1.28 Å
   O: 2 to 4 La at 2.39–2.96 Å, 0 to 1 C at 1.28 Å
2) Ama2, 113.4 Å³ per formula unit, energy above the lowest 0.0 kcal/mol; a = 31.816 Å, b = 12.173 Å, c = 7.028 Å
   La: 8 O at 2.39–2.96 Å
   C: 3 O at 1.28 Å
   O: 2 to 4 La at 2.39–2.96 Å, 0 to 1 C at 1.28 Å
3) Ama2, 113.5 Å³ per formula unit, energy above the lowest 4.3 kcal/mol; a = 15.939 Å, b = 6.965 Å, c = 4.091 Å
   La: 8 O at 2.41–2.79 Å
   C: 3 O at 1.27–1.29 Å
   O: 0 to 1 C at 1.27–1.29 Å, 2 to 4 La at 2.41–2.79 Å

---

Crystal structures (±0.05 eV/atom)

La2SiCN2O4
Space group P2_1/c (No. 14), 40 atoms in the conventional cell
Cell: a = 6.477 Å, b = 12.743 Å, c = 6.623 Å, β = 105.32 °
La ×4 at 0.0845 0.0991 0.2804; neighbours 5 O at 2.45–2.77 Å, 4 N at 2.64–2.84 Å
La ×4 at 0.4737 0.8549 0.1716; neighbours 7 O at 2.41–2.83 Å, 2 N at 2.60–2.65 Å
Si ×4 at 0.4102 0.8997 0.6903; neighbours 4 O at 1.61–1.63 Å
C ×4 at 0.9770 0.8478 0.2368; neighbours 2 N at 1.23 Å
N ×4 at 0.0757 0.9024 0.1405; neighbours 1 C at 1.23 Å, 3 La at 2.60–2.71 Å
N ×4 at 0.8753 0.7953 0.3329; neighbours 1 C at 1.23 Å, 3 La at 2.64–2.84 Å
O ×4 at 0.3919 0.0527 0.1258; neighbours 1 Si at 1.63 Å, 3 La at 2.54–2.63 Å
O ×4 at 0.2474 0.9927 0.5904; neighbours 1 Si at 1.61 Å, 3 La at 2.45–2.83 Å
O ×4 at 0.5298 0.8339 0.5446; neighbours 1 Si at 1.62 Å, 3 La at 2.41–2.61 Å
O ×4 at 0.2798 0.8177 0.7975; neighbours 1 Si at 1.62 Å, 3 La at 2.51–2.77 Å
Volume 131.8 Å³ per formula unit, formation energy -2.634 eV/atom

Cu2YO4
Space group C2/c (No. 15), 28 atoms in the conventional cell
Cell: a = 7.768 Å, b = 9.531 Å, c = 5.582 Å, β = 133.22 °
Y ×4 at 0.0000 0.3754 0.2500; neighbours 8 O at 2.34–2.38 Å
Cu ×4 at 0.7500 0.2500 0.5000; neighbours 4 O at 1.83–1.84 Å
Cu ×4 at 0.5000 0.5000 0.5000; neighbours 4 O at 1.93–1.95 Å
O ×8 at 0.3450 0.3202 0.8013; neighbours 2 Cu at 1.83–1.95 Å, 2 Y at 2.34–2.37 Å
O ×8 at 0.2099 0.5745 0.5948; neighbours 2 Cu at 1.84–1.93 Å, 2 Y at 2.36–2.38 Å
Volume 75.3 Å³ per formula unit, formation energy -1.948 eV/atom

Na17Ba14CaN6
Space group P-1 (No. 2), 38 atoms in the conventional cell
Cell: a = 11.066 Å, b = 11.978 Å, c = 13.526 Å, α = 66.62 °, β = 67.87 °, γ = 78.71 °
Ba ×2 at 0.3712 0.7787 0.4453; neighbours 3 N at 2.74–2.78 Å, 1 Ca at 3.27 Å, 7 Ba at 3.75–4.63 Å, 5 Na at 4.28–4.63 Å
Ba ×2 at 0.2763 0.3123 0.6964; neighbours 3 N at 2.74–2.77 Å, 1 Ca at 3.27 Å, 6 Ba at 3.79–4.09 Å, 5 Na at 4.15–4.75 Å
Ba ×2 at 0.2639 0.5228 0.4035; neighbours 3 N at 2.72–2.77 Å, 1 Ca at 3.26 Å, 7 Ba at 3.77–4.59 Å, 3 Na at 3.96–4.73 Å
Ba ×2 at 0.3862 0.5697 0.7334; neighbours 3 N at 2.76–2.79 Å, 1 Ca at 3.31 Å, 6 Ba at 3.75–4.21 Å, 5 Na at 4.20–4.72 Å
Ba ×2 at 0.3381 0.1638 0.4596; neighbours 1 N at 2.46 Å, 6 Na at 3.99–4.44 Å, 5 Ba at 4.03–4.63 Å
Ba ×2 at 0.4767 0.7894 0.1184; neighbours 1 N at 2.47 Å, 4 Ba at 4.08–4.21 Å, 10 Na at 4.13–4.64 Å
Ba ×2 at 0.0323 0.6194 0.6762; neighbours 1 N at 2.46 Å, 8 Na at 4.00–4.63 Å, 5 Ba at 4.08–4.59 Å
Ca ×1 at 0.5000 0.5000 0.5000; neighbours 6 N at 2.54 Å, 8 Ba at 3.26–3.31 Å
Na ×1 at 0.0000 0.0000 0.5000; neighbours 6 Na at 3.68–3.94 Å, 6 Ba at 4.24–4.41 Å
Na ×2 at 0.2375 0.0979 0.2083; neighbours 7 Na at 3.63–3.90 Å, 5 Ba at 4.21–4.42 Å
Na ×2 at 0.6332 0.5965 0.8960; neighbours 5 Na at 3.63–4.11 Å, 6 Ba at 4.17–4.54 Å
Na ×2 at 0.0406 0.8197 0.3090; neighbours 5 Na at 3.58–3.93 Å, 6 Ba at 3.96–4.55 Å
Na ×2 at 0.1302 0.8887 0.7593; neighbours 7 Na at 3.52–3.94 Å, 4 Ba at 4.23–4.63 Å
Na ×2 at 0.5888 0.0854 0.1902; neighbours 5 Na at 3.52–4.11 Å, 6 Ba at 3.99–4.72 Å
Na ×2 at 0.9046 0.6439 0.9858; neighbours 6 Na at 3.59–3.88 Å, 5 Ba at 4.00–4.64 Å
Na ×2 at 0.8519 0.9703 0.9934; neighbours 7 Na at 3.57–3.88 Å, 3 Ba at 4.15–4.52 Å
Na ×2 at 0.1653 0.6906 0.0597; neighbours 6 Na at 3.59–3.93 Å, 4 Ba at 4.25–4.75 Å
N ×2 at 0.4889 0.6428 0.3051; neighbours 5 Ba at 2.47–2.79 Å, 1 Ca at 2.54 Å
N ×2 at 0.4247 0.3278 0.4753; neighbours 5 Ba at 2.46–2.77 Å, 1 Ca at 2.55 Å
N ×2 at 0.7363 0.4393 0.4071; neighbours 5 Ba at 2.46–2.77 Å, 1 Ca at 2.54 Å
Volume 1522.1 Å³ per formula unit, formation energy -0.282 eV/atom

CsLiBaP2O7
Space group P2_1/c (No. 14), 48 atoms in the conventional cell
Cell: a = 7.046 Å, b = 10.742 Å, c = 10.665 Å, β = 105.69 °
Cs ×4 at 0.2485 0.3266 0.5039; neighbours 12 O at 3.01–3.99 Å
Ba ×4 at 0.1950 0.9430 0.3777; neighbours 8 O at 2.61–2.89 Å
Li ×4 at 0.3353 0.7579 0.1411; neighbours 4 O at 1.87–2.08 Å
P ×4 at 0.6229 0.9836 0.3027; neighbours 4 O at 1.51–1.61 Å
P ×4 at 0.1626 0.6344 0.3379; neighbours 4 O at 1.50–1.64 Å
O ×4 at 0.3457 0.5440 0.3288; neighbours 2 P at 1.61–1.64 Å, 2 Cs at 3.18–3.24 Å
O ×4 at 0.5347 0.0856 0.3698; neighbours 1 P at 1.53 Å, 1 Li at 2.08 Å, 2 Ba at 2.86 Å, 2 Cs at 3.79–3.99 Å
O ×4 at 0.8208 0.9415 0.3889; neighbours 1 P at 1.52 Å, 2 Ba at 2.67–2.81 Å, 1 Cs at 3.18 Å
O ×4 at 0.1204 0.7199 0.2202; neighbours 1 P at 1.52 Å, 1 Li at 1.97 Å, 1 Ba at 2.89 Å, 1 Cs at 3.23 Å
O ×4 at 0.4802 0.8779 0.2571; neighbours 1 P at 1.51 Å, 1 Li at 1.88 Å, 1 Ba at 2.75 Å, 2 Cs at 3.51–3.82 Å
O ×4 at 0.2442 0.7061 0.4630; neighbours 1 P at 1.51 Å, 1 Li at 1.87 Å, 1 Ba at 2.69 Å, 2 Cs at 3.51–3.60 Å
O ×4 at 0.9954 0.5483 0.3408; neighbours 1 P at 1.50 Å, 1 Ba at 2.61 Å, 2 Cs at 3.01–3.19 Å
Volume 194.3 Å³ per formula unit, formation energy -2.869 eV/atom

LiSr4B3N6
Space group Im-3m (No. 229), 28 atoms in the conventional cell
Cell: a = 7.420 Å
Sr ×8 at 0.2500 0.7500 0.7500; neighbours 6 N at 2.67 Å
Li ×2 at 0.5000 0.5000 0.5000; neighbours 6 N at 2.37 Å
B ×6 at 0.5000 0.5000 0.0000; neighbours 2 N at 1.34 Å
N ×12 at 0.6810 0.0000 0.0000; neighbours 1 B at 1.34 Å, 1 Li at 2.37 Å, 4 Sr at 2.67 Å
Volume 204.3 Å³ per formula unit, formation energy -1.221 eV/atom

ErCrO4
Space group I4_1/a (No. 88), 24 atoms in the conventional cell, origin choice 2
Cell: a = 4.969 Å, c = 11.155 Å
Er ×4 at 0.5000 0.7500 0.1250; neighbours 8 O at 2.30–2.37 Å
Cr ×4 at 0.0000 0.2500 0.1250; neighbours 4 O at 1.71 Å
O ×16 at 0.1448 0.9908 0.2033; neighbours 1 Cr at 1.71 Å, 2 Er at 2.30–2.37 Å
Volume 68.8 Å³ per formula unit, formation energy -2.756 eV/atom

MgSiO3
Space group P2_1/c (No. 14), 40 atoms in the conventional cell
Cell: a = 9.324 Å, b = 8.335 Å, c = 4.835 Å, β = 98.56 °
Mg ×4 at 0.2754 0.0284 0.9218; neighbours 6 O at 2.00–2.31 Å
Mg ×4 at 0.7696 0.1596 0.5902; neighbours 6 O at 1.90–2.14 Å
Si ×4 at 0.9484 0.6565 0.1900; neighbours 4 O at 1.57–1.66 Å
Si ×4 at 0.4895 0.1662 0.4882; neighbours 6 O at 1.73–1.96 Å
O ×4 at 0.8651 0.5124 0.3006; neighbours 1 Si at 1.57 Å, 2 Mg at 1.90–2.01 Å
O ×4 at 0.1043 0.1831 0.6490; neighbours 2 Si at 1.65 Å, 1 Mg at 2.31 Å
O ×4 at 0.1238 0.8482 0.7305; neighbours 1 Si at 1.62 Å, 3 Mg at 1.96–2.17 Å
O ×4 at 0.6044 0.6926 0.3477; neighbours 2 Si at 1.73 Å, 1 Mg at 2.00 Å
O ×4 at 0.6065 0.0042 0.4058; neighbours 2 Si at 1.79–1.82 Å, 2 Mg at 2.08–2.09 Å
O ×4 at 0.6142 0.3133 0.3495; neighbours 2 Si at 1.88–1.96 Å, 3 Mg at 2.07–2.27 Å
Volume 46.4 Å³ per formula unit, formation energy -3.113 eV/atom

Mg6ZrW
Space group Amm2 (No. 38), 16 atoms in the conventional cell
Cell: a = 4.918 Å, b = 6.053 Å, c = 11.092 Å
Mg ×4 at 0.5000 0.2578 0.0722; neighbours 8 Mg at 2.93–3.26 Å, 2 Zr at 2.96–3.36 Å, 2 W at 3.17 Å
Mg ×2 at 0.5000 0.0000 0.3300; neighbours 10 Mg at 3.01–3.26 Å, 2 Zr at 3.04 Å
Mg ×4 at 0.0000 0.7459 0.4267; neighbours 8 Mg at 2.94–3.20 Å, 2 W at 2.97–3.35 Å, 2 Zr at 3.18 Å
Mg ×2 at 0.0000 0.0000 0.1741; neighbours 10 Mg at 3.01–3.20 Å, 2 W at 3.03 Å
Zr ×2 at 0.5000 0.5000 0.3035; neighbours 2 W at 2.74 Å, 10 Mg at 2.96–3.36 Å
W ×2 at 0.0000 0.5000 0.1945; neighbours 2 Zr at 2.74 Å, 10 Mg at 2.97–3.35 Å
Volume 165.1 Å³ per formula unit, formation energy 0.266 eV/atom